Crystal structures (calculated, ±1.2 kcal/mol per atom)

### Mg6LaAl
Space group Amm2 (No. 38), 16 atoms in the conventional cell
Cell: a = 4.882 Å, b = 6.119 Å, c = 13.204 Å
La ×2 at 0.0000 0.0000 0.6971; neighbours 2 Al at 3.18 Å, 14 Mg at 3.28–4.10 Å, 2 La at 4.88 Å
Mg ×4 at 0.0000 0.2571 0.9355; neighbours 8 Mg at 2.97–3.45 Å, 1 Al at 3.02 Å, 2 La at 3.52–3.76 Å
Mg ×4 at 0.5000 0.7523 0.5738; neighbours 2 Al at 2.99 Å, 6 Mg at 3.03–3.24 Å, 2 La at 3.30 Å
Mg ×2 at 0.5000 0.5000 0.7891; neighbours 8 Mg at 3.21–3.45 Å, 2 Al at 3.21 Å, 4 La at 4.10 Å
Mg ×2 at 0.5000 0.0000 0.8629; neighbours 8 Mg at 3.06–3.21 Å, 2 La at 3.28 Å
Al ×2 at 0.0000 0.5000 0.6311; neighbours 8 Mg at 2.99–3.21 Å, 2 La at 3.18 Å
Volume 197.2 Å³ per formula unit, formation energy -7 kcal/mol

### Mg11LaAl
Space group C2/m (No. 12), 26 atoms in the conventional cell
Cell: a = 5.854 Å, b = 14.481 Å, c = 7.710 Å, β = 111.89 °
La ×2 at 0.5000 0.5000 0.5000; neighbours 18 Mg at 3.58–3.90 Å, 2 Al at 3.87 Å
Mg ×8 at 0.3948 0.1057 0.2835; neighbours 1 Al at 2.92 Å, 9 Mg at 2.95–3.34 Å, 2 La at 3.64 Å
Mg ×8 at 0.6799 0.3260 0.8562; neighbours 8 Mg at 3.01–3.34 Å, 1 Al at 3.09 Å, 1 La at 3.58 Å
Mg ×2 at 0.0000 0.0000 0.0000; neighbours 2 Al at 2.93 Å, 8 Mg at 2.95–3.09 Å, 2 La at 3.86 Å
Mg ×4 at 0.7500 0.2500 0.5000; neighbours 10 Mg at 2.93–3.15 Å, 2 La at 3.90 Å
Al ×2 at 0.0000 0.5000 0.0000; neighbours 10 Mg at 2.92–3.09 Å, 2 La at 3.87 Å
Volume 303.2 Å³ per formula unit, formation energy -25 kcal/mol

### Mg16LaAl12
Space group I-43m (No. 217), 58 atoms in the conventional cell
Cell: a = 10.552 Å
La ×2 at 0.0000 0.0000 0.0000; neighbours 12 Al at 3.25 Å, 4 Mg at 3.33 Å
Mg ×24 at 0.4617 0.8585 0.8585; neighbours 5 Al at 2.83–3.16 Å, 8 Mg at 3.01–3.51 Å
Mg ×8 at 0.1823 0.8177 0.8177; neighbours 6 Mg at 3.01–3.51 Å, 6 Al at 3.21 Å, 1 La at 3.33 Å
Al ×24 at 0.7202 0.9084 0.9084; neighbours 3 Al at 2.73–2.81 Å, 7 Mg at 2.83–3.21 Å, 1 La at 3.25 Å
Volume 587.5 Å³ per formula unit, formation energy -56 kcal/mol

### MgLa8Al7O24
Space group P4/mmm (No. 123), 40 atoms in the conventional cell
Cell: a = 7.545 Å, c = 7.634 Å
La ×8 at 0.7480 0.7480 0.2531; neighbours 12 O at 2.65–2.71 Å
Mg ×1 at 0.5000 0.5000 0.0000; neighbours 6 O at 1.96–1.99 Å
Al ×1 at 0.5000 0.5000 0.5000; neighbours 6 O at 1.83–1.90 Å
Al ×2 at 0.5000 0.0000 0.0000; neighbours 6 O at 1.81–1.92 Å
Al ×2 at 0.5000 0.0000 0.5000; neighbours 6 O at 1.87–1.90 Å
Al ×1 at 0.0000 0.0000 0.0000; neighbours 6 O at 1.87–1.91 Å
Al ×1 at 0.0000 0.0000 0.5000; neighbours 6 O at 1.88–1.91 Å
O ×4 at 0.5000 0.7602 0.0000; neighbours 1 Al at 1.81 Å, 1 Mg at 1.96 Å, 4 La at 2.69 Å
O ×4 at 0.5000 0.7517 0.5000; neighbours 2 Al at 1.87–1.90 Å, 4 La at 2.66 Å
O ×4 at 0.0000 0.7518 0.0000; neighbours 2 Al at 1.87–1.90 Å, 4 La at 2.71 Å
O ×4 at 0.0000 0.7503 0.5000; neighbours 2 Al at 1.88 Å, 4 La at 2.68 Å
O ×2 at 0.5000 0.5000 0.2603; neighbours 1 Al at 1.83 Å, 1 Mg at 1.99 Å, 4 La at 2.65 Å
O ×4 at 0.5000 0.0000 0.2517; neighbours 2 Al at 1.90–1.92 Å, 4 La at 2.67 Å
O ×2 at 0.0000 0.0000 0.2500; neighbours 2 Al at 1.91 Å, 4 La at 2.69 Å
Volume 434.7 Å³ per formula unit, formation energy -3342 kcal/mol